Relaxed crystal structures (calculated, ±3 kJ/mol per atom)

### K2LuAuCl6
Space group Fm-3m (No. 225), 40 atoms in the conventional cell
Cell: a = 10.456 Å
K ×8 at 0.7500 0.7500 0.2500; neighbours 12 Cl at 3.70 Å
Lu ×4 at 0.5000 0.0000 0.0000; neighbours 6 Cl at 2.55 Å
Au ×4 at 0.0000 0.0000 0.0000; neighbours 6 Cl at 2.68 Å
Cl ×24 at 0.2440 0.0000 0.5000; neighbours 1 Lu at 2.55 Å, 1 Au at 2.68 Å, 4 K at 3.70 Å
Volume 285.8 Å³ per formula unit, formation energy -1807 kJ/mol

---

### K2NdAuCl6
Space group Fm-3m (No. 225), 40 atoms in the conventional cell
Cell: a = 10.699 Å
K ×8 at 0.7500 0.7500 0.2500; neighbours 12 Cl at 3.78 Å
Nd ×4 at 0.5000 0.0000 0.0000; neighbours 6 Cl at 2.67 Å
Au ×4 at 0.0000 0.0000 0.0000; neighbours 6 Cl at 2.67 Å
Cl ×24 at 0.7500 0.0000 0.0000; neighbours 1 Au at 2.67 Å, 1 Nd at 2.67 Å, 4 K at 3.78 Å
Volume 306.2 Å³ per formula unit, formation energy -1783 kJ/mol